Relaxed crystal structures (calculated, from a machine-learned potential, ±5 kJ/mol per atom)

Li2Fe3NbO8
Space group P6_3mc (No. 186), 28 atoms in the conventional cell
Cell: a = 5.894 Å, c = 9.588 Å
Li ×2 at 0.6667 0.3333 0.4033; neighbours 4 O at 1.95–1.97 Å
Li ×2 at 0.0000 0.0000 0.4897; neighbours 4 O at 1.79–1.97 Å
Nb ×2 at 0.6667 0.3333 0.9945; neighbours 6 O at 1.93–2.09 Å
Fe ×6 at 0.8283 0.6567 0.7173; neighbours 6 O at 1.94–2.11 Å
O ×6 at 0.8321 0.6641 0.0910; neighbours 1 Nb at 1.93 Å, 1 Li at 1.97 Å, 2 Fe at 2.11 Å
O ×6 at 0.5183 0.4817 0.8441; neighbours 1 Li at 1.97 Å, 2 Fe at 2.00 Å, 1 Nb at 2.09 Å
O ×2 at 0.6667 0.3333 0.6067; neighbours 1 Li at 1.95 Å, 3 Fe at 1.96 Å
O ×2 at 0.0000 0.0000 0.8029; neighbours 1 Li at 1.79 Å, 3 Fe at 1.94 Å
Volume 144.2 Å³ per formula unit, formation energy -2900 kJ/mol

W2Te3S
Space group P3m1 (No. 156), 12 atoms in the conventional cell
Cell: a = 3.411 Å, c = 37.220 Å
Te ×1 at 0.6667 0.3333 0.3259; neighbours 3 W at 2.70 Å
Te ×1 at 0.6667 0.3333 0.7079; neighbours 3 W at 2.70 Å
Te ×1 at 0.0000 0.0000 0.4176; neighbours 3 W at 2.70 Å
Te ×1 at 0.0000 0.0000 0.5169; neighbours 3 W at 2.70 Å
Te ×1 at 0.6667 0.3333 0.2266; neighbours 3 W at 2.70 Å
Te ×1 at 0.6667 0.3333 0.6087; neighbours 3 W at 2.70 Å
W ×1 at 0.6667 0.3333 0.1010; neighbours 6 S at 2.47 Å
W ×1 at 0.6667 0.3333 0.4673; neighbours 6 Te at 2.70 Å, 6 W at 3.41 Å
W ×1 at 0.0000 0.0000 0.2763; neighbours 6 Te at 2.70 Å, 6 W at 3.41 Å
W ×1 at 0.0000 0.0000 0.6584; neighbours 6 Te at 2.70 Å, 6 W at 3.41 Å
S ×1 at 0.0000 0.0000 0.0611; neighbours 3 W at 2.47 Å
S ×1 at 0.0000 0.0000 0.1411; neighbours 3 W at 2.47 Å
Volume 187.5 Å³ per formula unit, formation energy -139 kJ/mol

Cu3P
Space group P6_3/mmc (No. 194), 8 atoms in the conventional cell
Cell: a = 4.033 Å, c = 7.155 Å
Cu ×4 at 0.3333 0.6667 0.5753; neighbours 4 P at 2.33–2.64 Å, 10 Cu at 2.50–3.29 Å
Cu ×2 at 0.0000 0.0000 0.7500; neighbours 3 P at 2.33 Å, 12 Cu at 2.64–3.29 Å
P ×2 at 0.6667 0.3333 0.7500; neighbours 11 Cu at 2.33–2.64 Å
Volume 50.4 Å³ per formula unit, formation energy -19 kJ/mol

Li3TaF6
Space group P-1 (No. 2), 10 atoms in the conventional cell
Cell: a = 5.501 Å, b = 5.516 Å, c = 5.519 Å, α = 66.96 °, β = 65.39 °, γ = 67.09 °
Li ×1 at 0.5000 0.5000 0.5000; neighbours 6 F at 2.02–2.05 Å
Li ×1 at 0.5000 0.5000 0.0000; neighbours 4 F at 1.85 Å
Li ×1 at 0.0000 0.5000 0.5000; neighbours 4 F at 1.85 Å
Ta ×1 at 0.0000 0.0000 0.0000; neighbours 6 F at 2.04–2.17 Å
F ×2 at 0.2230 0.2723 0.7230; neighbours 2 Li at 1.86–2.03 Å, 1 Ta at 2.04 Å
F ×2 at 0.7295 0.2768 0.2181; neighbours 2 Li at 1.86–2.05 Å, 1 Ta at 2.04 Å
F ×2 at 0.2552 0.6949 0.2542; neighbours 3 Li at 1.85–2.02 Å, 1 Ta at 2.17 Å
Volume 134.9 Å³ per formula unit, formation energy -2784 kJ/mol

MgLa4Ir
Space group F-43m (No. 216), 96 atoms in the conventional cell
Cell: a = 14.359 Å
La ×24 at 0.7500 0.4394 0.2500; neighbours 2 Mg at 3.50 Å, 2 Ir at 3.64 Å, 10 La at 3.65–3.85 Å
La ×24 at 0.8109 0.5000 0.5000; neighbours 2 Ir at 2.95 Å, 2 Mg at 3.70 Å, 10 La at 3.80–3.86 Å
La ×16 at 0.6542 0.6542 0.3458; neighbours 3 Ir at 2.95 Å, 9 La at 3.65–3.89 Å, 3 Mg at 3.68 Å
Mg ×16 at 0.5781 0.5781 0.5781; neighbours 3 Mg at 3.17 Å, 9 La at 3.50–3.70 Å
Ir ×16 at 0.3587 0.8587 0.6413; neighbours 9 La at 2.95–3.64 Å
Volume 185.0 Å³ per formula unit, formation energy -179 kJ/mol

LaFe2Ga8
Space group Pbam (No. 55), 44 atoms in the conventional cell
Cell: a = 12.442 Å, b = 14.302 Å, c = 4.069 Å
La ×4 at 0.8402 0.1806 0.0000; neighbours 15 Ga at 3.13–3.91 Å, 5 Fe at 3.95–4.06 Å, 2 La at 4.07 Å
Ga ×2 at 0.5000 0.5000 0.0000; neighbours 2 Fe at 2.34 Å, 8 Ga at 2.80–2.93 Å, 2 La at 3.26 Å
Ga ×2 at 0.0000 0.5000 0.5000; neighbours 4 Fe at 2.45 Å, 8 Ga at 2.65–2.97 Å
Ga ×4 at 0.7365 0.3260 0.5000; neighbours 2 Fe at 2.54 Å, 7 Ga at 2.66–3.00 Å, 2 La at 3.18 Å
Ga ×4 at 0.9498 0.3191 0.5000; neighbours 2 Fe at 2.63 Å, 6 Ga at 2.66–2.87 Å, 2 La at 3.15 Å
Ga ×4 at 0.6613 0.1212 0.5000; neighbours 2 Fe at 2.62 Å, 5 Ga at 2.65–2.83 Å, 2 La at 3.13 Å
Ga ×4 at 0.8347 0.4539 0.0000; neighbours 3 Fe at 2.41–2.55 Å, 6 Ga at 2.97–3.00 Å, 2 La at 3.91 Å
Ga ×4 at 0.5945 0.2456 0.0000; neighbours 2 Fe at 2.35 Å, 8 Ga at 2.82–2.93 Å, 2 La at 3.20–3.33 Å
Ga ×4 at 0.8309 0.0087 0.5000; neighbours 2 Fe at 2.55 Å, 8 Ga at 2.65–3.00 Å, 2 La at 3.19 Å
Ga ×4 at 0.5238 0.3675 0.5000; neighbours 2 Fe at 2.62 Å, 8 Ga at 2.71–2.98 Å, 2 La at 3.14 Å
Fe ×4 at 0.6506 0.4024 0.0000; neighbours 9 Ga at 2.34–2.62 Å, 3 La at 3.95–4.04 Å
Fe ×4 at 0.5334 0.0903 0.0000; neighbours 9 Ga at 2.35–2.63 Å, 1 Fe at 2.71 Å, 2 La at 4.03–4.06 Å
Volume 181.0 Å³ per formula unit, formation energy -404 kJ/mol